# Crystal structures (computed, ±0.7 kcal/mol per atom)

### MgFe6O6F6
Space group Pm (No. 6), 19 atoms in the conventional cell
Cell: a = 6.831 Å, b = 3.069 Å, c = 10.654 Å, β = 106.70 °
Mg ×1 at 0.3650 0.0000 0.1584
Fe ×1 at 0.9802 0.5000 0.0140
Fe ×1 at 0.7218 0.5000 0.3684
Fe ×1 at 0.3236 0.5000 0.6653
Fe ×1 at 0.1383 0.0000 0.3303
Fe ×1 at 0.8043 0.0000 0.6603
Fe ×1 at 0.5524 0.0000 0.8806
O ×1 at 0.8615 0.0000 0.3399
O ×1 at 0.5416 0.0000 0.6956
O ×1 at 0.1592 0.5000 0.1918
O ×1 at 0.7613 0.5000 0.5495
O ×1 at 0.4042 0.5000 0.8687
O ×1 at 0.8092 0.0000 0.0044
F ×1 at 0.1752 0.0000 0.9881
F ×1 at 0.2320 0.5000 0.4682
F ×1 at 0.8965 0.5000 0.8059
F ×1 at 0.5438 0.5000 0.1649
F ×1 at 0.4817 0.0000 0.3493
F ×1 at 0.1099 0.0000 0.6616
Volume 213.9 Å³ per formula unit, formation energy -942 kcal/mol

### CsEr2Cl7
Space group Pnma (No. 62), 40 atoms in the conventional cell
Cell: a = 13.027 Å, b = 6.913 Å, c = 12.564 Å
Cs ×4 at 0.5427 0.7500 0.2994
Er ×4 at 0.7396 0.7500 0.9533
Er ×4 at 0.7508 0.7500 0.6501
Cl ×8 at 0.6787 0.5079 0.8002
Cl ×8 at 0.6213 0.5089 0.0681
Cl ×8 at 0.6311 0.5099 0.5349
Cl ×4 at 0.8954 0.7500 0.8048
Volume 282.9 Å³ per formula unit, formation energy -608 kcal/mol

### K2CuNdF6
Space group Fm-3m (No. 225), 40 atoms in the conventional cell
Cell: a = 8.869 Å
K ×8 at 0.2500 0.7500 0.2500
Nd ×4 at 0.5000 0.5000 0.0000
Cu ×4 at 0.0000 0.5000 0.0000
F ×24 at 0.0000 0.0000 0.7485
Volume 174.4 Å³ per formula unit, formation energy -704 kcal/mol
Same arrangement of atoms: Ba2DyTaO6, Eu2DySbO6, Cs2AuSbI6, Ba2FeWO6